Lowest-energy products of mixtures of solids, 0 K (computed)

ZrS2 + WS2: no products of lower energy found
3 Tl2O + 2 SiO2 → Tl6Si2O7   -103 ± 20 kJ/mol

Average voltages against Ca, lowest structures at 0 K (±0.12 V)

composition without Ca,step,Ca per unit of it,voltage against Ca metal (V)
ZrS3,ZrS3 to CaZrS3,0 to 1,2.16
MnSe2,MnSe2 to CaMnSe2,0 to 1,2.19

Lowest-energy products of mixtures of solids, 0 K

ZrS2 + Sb2S3: no products of lower energy found

InBr3 + PaBr5: no products of lower energy found

RuTe2 + 2 Pb = Ru + 2 PbTe
Formation energies (kcal/mol): RuTe2 −30; Pb 0; Ru 0; PbTe −16.
ΔE = 1×(0) + 2×(−16) − 1×(−30) − 2×(0) = −2 ± 4 kcal/mol

ZrS2 + 4 Na = Zr + 2 Na2S   -57 ± 6 kcal/mol
La2O3 + SrO: no products of lower energy found
EuI2 + NdI3: no products of lower energy found